Relaxed crystal structure (calculated, ±0.03 eV per atom)

Na6MgMo2N2O6
Space group P1 (No. 1), 17 atoms in the conventional cell
Cell: a = 5.236 Å, b = 6.296 Å, c = 7.598 Å, α = 87.57 °, β = 88.91 °, γ = 88.68 °
Na ×1 at 0.5013 0.1700 0.0044; neighbours 4 O at 2.37–2.93 Å, 1 N at 2.38 Å
Na ×1 at 0.5433 0.6685 0.7278; neighbours 3 O at 2.29–2.48 Å, 1 N at 2.31 Å
Na ×1 at 0.5263 0.6654 0.2629; neighbours 4 O at 2.31–2.98 Å, 1 N at 2.35 Å
Na ×1 at 0.0474 0.4114 0.2146; neighbours 3 O at 2.19–2.35 Å, 1 N at 2.51 Å
Na ×1 at 0.0627 0.7767 0.5339; neighbours 3 O at 2.17–2.35 Å, 1 N at 2.53 Å
Na ×1 at 0.0103 0.3009 0.7696; neighbours 4 O at 2.34–2.92 Å, 1 N at 2.49 Å
Mg ×1 at 0.9024 0.0376 0.2886; neighbours 4 O at 2.04–2.07 Å, 1 N at 2.14 Å
Mo ×1 at 0.4772 0.1793 0.5060; neighbours 1 N at 1.76 Å, 3 O at 1.83–1.97 Å
Mo ×1 at 0.9892 0.8197 0.9836; neighbours 1 N at 1.72 Å, 3 O at 1.86–1.99 Å
N ×1 at 0.6606 0.8133 0.9885; neighbours 1 Mo at 1.72 Å, 3 Na at 2.31–2.38 Å
N ×1 at 0.1457 0.1686 0.4768; neighbours 1 Mo at 1.76 Å, 1 Mg at 2.14 Å, 3 Na at 2.49–2.53 Å
O ×1 at 0.6381 0.2817 0.2835; neighbours 1 Mo at 1.97 Å, 1 Mg at 2.04 Å, 3 Na at 2.35–2.47 Å
O ×1 at 0.0819 0.7557 0.2330; neighbours 1 Mo at 1.99 Å, 1 Mg at 2.05 Å, 4 Na at 2.19–2.98 Å
O ×1 at 0.1184 0.6569 0.8030; neighbours 1 Mo at 1.86 Å, 3 Na at 2.17–2.35 Å
O ×1 at 0.5628 0.3040 0.7098; neighbours 1 Mo at 1.83 Å, 4 Na at 2.30–2.92 Å
O ×1 at 0.0559 0.1183 0.0418; neighbours 1 Mo at 1.99 Å, 1 Mg at 2.07 Å, 4 Na at 2.31–2.93 Å
O ×1 at 0.6476 0.9033 0.4670; neighbours 1 Mo at 1.97 Å, 1 Mg at 2.05 Å, 3 Na at 2.31–2.48 Å
Volume 250.1 Å³ per formula unit, formation energy -25.68 eV per formula unit